Crystal structures (calculated, ±0.05 eV per atom)

### SbICl2F6
Space group Cmce (No. 64), 80 atoms in the conventional cell
Cell: a = 10.406 Å, b = 11.815 Å, c = 13.027 Å
Sb ×8 at 0.0000 0.1987 0.0569
I ×8 at 0.7500 0.9101 0.2500
Cl ×16 at 0.6645 0.0366 0.1380
F ×16 at 0.8733 0.2459 0.6498
F ×8 at 0.0000 0.4381 0.6290
F ×16 at 0.8701 0.3502 0.4687
F ×8 at 0.0000 0.6585 0.0058
Volume 200.2 Å³ per formula unit, formation energy -17.26 eV per formula unit

---

### CaGe2N2
Space group P-3m1 (No. 164), 5 atoms in the conventional cell
Cell: a = 3.157 Å, c = 8.757 Å
Ca ×1 at 0.0000 0.0000 0.0000
Ge ×2 at 0.6667 0.3333 0.6951
N ×2 at 0.6667 0.3333 0.1801
Volume 75.6 Å³ per formula unit, formation energy -1.36 eV per formula unit

---

### Ba2AlW3O7
Space group Pm (No. 6), 13 atoms in the conventional cell
Cell: a = 3.246 Å, b = 4.083 Å, c = 13.526 Å, β = 94.85 °
Ba ×1 at 0.4421 0.0000 0.8035
Ba ×1 at 0.5783 0.0000 0.1980
Al ×1 at 0.3747 0.0000 0.5211
W ×1 at 0.8684 0.5000 0.5805
W ×1 at 0.0102 0.5000 0.9993
W ×1 at 0.1231 0.5000 0.4101
O ×1 at 0.0100 0.0000 0.9986
O ×1 at 0.3951 0.5000 0.6775
O ×1 at 0.6260 0.5000 0.3169
O ×1 at 0.9041 0.0000 0.6099
O ×1 at 0.1475 0.0000 0.3863
O ×1 at 0.9620 0.5000 0.8613
O ×1 at 0.0583 0.5000 0.1369
Volume 178.7 Å³ per formula unit, formation energy -26.34 eV per formula unit